## Crystal structures (calculated, machine-learned potential, ±1.2 kcal/mol per atom)

MgAg2Cd
Space group Fm-3m (No. 225), 16 atoms in the conventional cell
Cell: a = 6.590 Å
Mg ×4; neighbours 8 Ag at 2.85 Å, 6 Cd at 3.29 Å
Cd ×4; neighbours 8 Ag at 2.85 Å, 6 Mg at 3.29 Å
Ag ×8; neighbours 4 Mg at 2.85 Å, 4 Cd at 2.85 Å, 6 Ag at 3.29 Å
Volume 71.5 Å³ per formula unit, formation energy -15 kcal/mol

---

KNiLaTbO6
Space group F-43m (No. 216), 40 atoms in the conventional cell
Cell: a = 7.895 Å
K ×4; neighbours 12 O at 2.79 Å
La ×4; neighbours 12 O at 2.79 Å
Tb ×4; neighbours 6 O at 2.09 Å
Ni ×4; neighbours 6 O at 1.86 Å
O ×24; neighbours 1 Ni at 1.86 Å, 1 Tb at 2.09 Å, 2 K at 2.79 Å, 2 La at 2.79 Å
Volume 123.0 Å³ per formula unit, formation energy -553 kcal/mol

---

V2H6C8N2O13
Space group Cc (No. 9), 124 atoms in the conventional cell
Cell: a = 15.886 Å, b = 8.413 Å, c = 13.229 Å, β = 107.48 °
V ×4; neighbours 6 O at 1.57–2.12 Å
V ×4; neighbours 7 O at 1.81–2.12 Å
H ×4; neighbours 1 O at 1.00 Å
H ×4; neighbours 1 O at 1.01 Å
H ×4; neighbours 1 O at 0.96 Å
H ×4; neighbours 1 O at 0.98 Å
H ×4; neighbours 1 O at 0.97 Å
H ×4; neighbours 1 O at 0.97 Å
C ×4; neighbours 2 C at 1.40–1.43 Å
C ×4; neighbours 1 O at 1.27 Å, 2 C at 1.34–1.43 Å
C ×4; neighbours 1 N at 1.17 Å
C ×4; neighbours 2 C at 1.34–1.40 Å, 1 N at 1.35 Å
C ×4; neighbours 1 O at 1.32 Å, 2 C at 1.33–1.41 Å
C ×4; neighbours 1 N at 1.18 Å
C ×4; neighbours 2 C at 1.41 Å
C ×4; neighbours 2 C at 1.33–1.41 Å, 1 N at 1.33 Å
N ×4; neighbours 2 C at 1.17–1.35 Å
N ×4; neighbours 2 C at 1.18–1.33 Å
O ×4; neighbours 1 O at 1.43 Å, 1 V at 1.86 Å
O ×4; neighbours 1 O at 1.43 Å, 2 V at 1.89–2.12 Å
O ×4; neighbours 1 V at 1.57 Å
O ×4; neighbours 1 O at 1.44 Å, 2 V at 1.96–2.01 Å
O ×4; neighbours 1 O at 1.44 Å, 1 V at 1.82 Å
O ×4; neighbours 1 O at 1.39 Å, 1 V at 1.84 Å
O ×4; neighbours 1 O at 1.39 Å, 1 V at 1.81 Å
O ×4; neighbours 1 C at 1.27 Å, 1 V at 1.90 Å
O ×4; neighbours 1 O at 1.49 Å, 1 V at 1.88 Å
O ×4; neighbours 1 C at 1.32 Å, 1 O at 1.49 Å, 1 V at 2.12 Å
O ×4; neighbours 2 H at 1.00 Å, 1 V at 1.97 Å
O ×4; neighbours 2 H at 0.96–0.98 Å
O ×4; neighbours 2 H at 0.97 Å
Volume 421.6 Å³ per formula unit, formation energy -199 kcal/mol

---

SrNiEuO4
Space group I4mm (No. 107), 14 atoms in the conventional cell
Cell: a = 3.764 Å, c = 12.031 Å
Sr ×2; neighbours 9 O at 2.38–2.69 Å
Eu ×2; neighbours 9 O at 2.28–2.68 Å
Ni ×2; neighbours 6 O at 1.89–2.05 Å
O ×4; neighbours 2 Ni at 1.89 Å, 2 Eu at 2.43 Å, 2 Sr at 2.62 Å
O ×2; neighbours 1 Ni at 1.96 Å, 1 Sr at 2.38 Å, 4 Eu at 2.68 Å
O ×2; neighbours 1 Ni at 2.05 Å, 1 Eu at 2.28 Å, 4 Sr at 2.69 Å
Volume 85.2 Å³ per formula unit, formation energy -408 kcal/mol

---

RbClO3
Space group R3m (No. 160), 15 atoms in the conventional cell
Cell: a = 6.001 Å, c = 8.024 Å
Rb ×3; neighbours 12 O at 3.01–3.47 Å, 7 Cl at 3.63–3.82 Å
Cl ×3; neighbours 3 O at 1.49 Å, 7 Rb at 3.63–3.82 Å
O ×9; neighbours 1 Cl at 1.49 Å, 4 Rb at 3.01–3.47 Å
Volume 83.4 Å³ per formula unit, formation energy -98 kcal/mol

---

Cu2LaSeO2
Space group R-3m (No. 166), 18 atoms in the conventional cell
Cell: a = 3.803 Å, c = 24.377 Å
La ×3; neighbours 6 O at 2.43 Å
Cu ×6; neighbours 1 O at 1.90 Å, 3 Se at 2.46 Å
Se ×3; neighbours 6 Cu at 2.46 Å
O ×6; neighbours 1 Cu at 1.90 Å, 3 La at 2.43 Å
Volume 101.8 Å³ per formula unit, formation energy -235 kcal/mol

---

LiVH2P2O8
Space group C2/c (No. 15), 168 atoms in the conventional cell
Cell: a = 13.965 Å, b = 8.090 Å, c = 18.304 Å, β = 106.57 °
Li ×4; neighbours 4 O at 1.90–2.01 Å
Li ×8; neighbours 3 O at 1.90–1.93 Å
V ×4; neighbours 6 O at 1.98–2.00 Å
V ×8; neighbours 6 O at 1.96–2.03 Å
P ×8; neighbours 4 O at 1.49–1.60 Å
P ×8; neighbours 4 O at 1.49–1.62 Å
P ×8; neighbours 4 O at 1.50–1.60 Å
H ×8; neighbours 1 O at 1.00 Å
H ×8; neighbours 1 O at 0.98 Å
H ×8; neighbours 1 O at 1.00 Å
O ×8; neighbours 1 P at 1.52 Å, 1 V at 1.96 Å
O ×8; neighbours 1 H at 0.98 Å, 1 P at 1.62 Å, 1 Li at 1.93 Å
O ×8; neighbours 1 H at 1.00 Å, 1 P at 1.60 Å, 1 Li at 1.91 Å
O ×8; neighbours 1 P at 1.53 Å, 1 Li at 1.90 Å, 1 V at 2.03 Å
O ×8; neighbours 1 H at 1.00 Å, 1 P at 1.60 Å, 1 Li at 1.90 Å
O ×8; neighbours 1 P at 1.49 Å, 1 V at 2.00 Å
O ×8; neighbours 1 P at 1.55 Å, 1 Li at 2.01 Å, 1 V at 2.03 Å
O ×8; neighbours 1 P at 1.53 Å, 1 V at 1.99 Å
O ×8; neighbours 1 P at 1.50 Å, 1 V at 1.98 Å
O ×8; neighbours 1 P at 1.49 Å, 1 V at 2.00 Å
O ×8; neighbours 1 P at 1.51 Å, 1 V at 1.99 Å
O ×8; neighbours 1 P at 1.53 Å, 1 V at 2.00 Å
Volume 165.2 Å³ per formula unit, formation energy -732 kcal/mol

---

NaBaFeF6
Space group Pna2_1 (No. 33), 72 atoms in the conventional cell
Cell: a = 18.891 Å, b = 5.531 Å, c = 9.918 Å
Ba ×4; neighbours 10 F at 2.58–3.18 Å
Ba ×4; neighbours 10 F at 2.59–3.19 Å
Na ×4; neighbours 7 F at 2.28–2.48 Å
Na ×4; neighbours 8 F at 2.30–2.81 Å
Fe ×4; neighbours 6 F at 1.91–1.94 Å
Fe ×4; neighbours 6 F at 1.90–1.95 Å
F ×4; neighbours 1 Fe at 1.94 Å, 2 Ba at 2.59–2.61 Å
F ×4; neighbours 1 Fe at 1.94 Å, 2 Na at 2.28–2.50 Å, 1 Ba at 2.62 Å
F ×4; neighbours 1 Fe at 1.93 Å, 1 Na at 2.30 Å, 2 Ba at 2.86–2.92 Å
F ×4; neighbours 1 Fe at 1.90 Å, 2 Na at 2.41–2.49 Å, 1 Ba at 2.67 Å
F ×4; neighbours 1 Fe at 1.95 Å, 2 Ba at 2.58–2.64 Å, 1 Na at 2.81 Å
F ×4; neighbours 1 Fe at 1.91 Å, 1 Na at 2.32 Å, 2 Ba at 2.74–3.19 Å
F ×4; neighbours 1 Fe at 1.91 Å, 2 Na at 2.39–2.47 Å, 1 Ba at 2.66 Å
F ×4; neighbours 1 Fe at 1.92 Å, 1 Na at 2.32 Å, 2 Ba at 2.85–2.91 Å
F ×4; neighbours 1 Fe at 1.94 Å, 1 Na at 2.48 Å, 2 Ba at 2.70–2.87 Å
F ×4; neighbours 1 Fe at 1.94 Å, 2 Na at 2.30–2.43 Å, 1 Ba at 2.65 Å
F ×4; neighbours 1 Fe at 1.91 Å, 1 Na at 2.32 Å, 2 Ba at 2.79–3.18 Å
F ×4; neighbours 1 Fe at 1.94 Å, 1 Na at 2.47 Å, 2 Ba at 2.69–2.93 Å
Volume 129.5 Å³ per formula unit, formation energy -679 kcal/mol

H7ClO3
Space group P1 (No. 1), 22 atoms in the conventional cell
Cell: a = 6.393 Å, b = 6.463 Å, c = 6.619 Å, α = 111.60 °, β = 103.83 °, γ = 109.77 °
H ×1; neighbours 1 O at 0.99 Å
H ×1; neighbours 1 O at 1.01 Å
H ×1; neighbours 1 O at 0.98 Å
H ×1; neighbours 1 O at 1.02 Å
H ×1; neighbours 1 O at 0.98 Å
H ×1; neighbours 1 O at 0.98 Å
H ×1; neighbours 1 O at 0.98 Å
H ×1; neighbours 1 O at 0.98 Å
H ×1; neighbours 1 O at 0.98 Å
H ×1; neighbours 1 O at 0.98 Å
H ×1; neighbours 1 O at 0.98 Å
H ×1; neighbours 1 O at 1.04 Å
H ×1; neighbours 1 O at 1.01 Å
H ×1; neighbours 1 O at 1.00 Å
Cl ×1
Cl ×1
O ×1; neighbours 3 H at 0.99–1.04 Å
O ×1; neighbours 2 H at 0.98 Å
O ×1; neighbours 2 H at 0.98 Å
O ×1; neighbours 2 H at 0.98 Å
O ×1; neighbours 2 H at 0.98 Å
O ×1; neighbours 3 H at 1.00–1.02 Å
Volume 108.8 Å³ per formula unit, formation energy -267 kcal/mol

Ca2SnS4
Space group C2/m (No. 12), 14 atoms in the conventional cell
Cell: a = 12.936 Å, b = 3.883 Å, c = 7.260 Å, β = 118.76 °
Ca ×4; neighbours 6 S at 2.72–2.93 Å
Sn ×2; neighbours 6 S at 2.44–2.64 Å
S ×4; neighbours 2 Sn at 2.64 Å, 3 Ca at 2.84–2.93 Å
S ×4; neighbours 1 Sn at 2.44 Å, 3 Ca at 2.72–2.88 Å
Volume 159.8 Å³ per formula unit, formation energy -237 kcal/mol

WO2
Space group P1 (No. 1), 102 atoms in the conventional cell
Cell: a = 10.287 Å, b = 10.662 Å, c = 12.111 Å, α = 87.13 °, β = 87.27 °, γ = 81.15 °
W: neighbours 3 to 7 O at 1.69–2.70 Å, 0 to 4 W at 2.40–2.89 Å
O: neighbours 1 to 4 W at 1.69–2.70 Å
Volume 38.5 Å³ per formula unit, formation energy -113 kcal/mol

CaAl2O12
Space group P1 (No. 1), 90 atoms in the conventional cell
Cell: a = 8.081 Å, b = 13.960 Å, c = 14.196 Å, α = 114.44 °, β = 101.05 °, γ = 98.93 °
Ca: neighbours 6 to 10 O at 2.19–3.15 Å
Al: neighbours 4 to 5 O at 1.70–1.95 Å
O: neighbours 0 to 2 O at 1.20–1.58 Å, 0 to 3 Al at 1.70–1.95 Å, 0 to 3 Ca at 2.19–3.15 Å
Volume 230.1 Å³ per formula unit, formation energy -404 kcal/mol

Na2VW12SiO54
Space group P1 (No. 1), 140 atoms in the conventional cell
Cell: a = 10.669 Å, b = 13.736 Å, c = 13.796 Å, α = 90.14 °, β = 90.04 °, γ = 90.12 °
Na: neighbours 6 O at 2.22–2.57 Å
V: neighbours 6 O at 1.61–2.22 Å
Si: neighbours 4 O at 1.62 Å
W: neighbours 6 O at 1.70–2.42 Å
O: neighbours 0 to 3 W at 1.70–2.42 Å, 0 to 1 Na at 2.22–2.57 Å, 0 to 1 Si at 1.62 Å, 0 to 1 V at 1.61–2.22 Å, 0 to 2 O at 1.40 Å
Volume 1010.9 Å³ per formula unit, formation energy -2383 kcal/mol

Ho5Au2Sb
Space group I4/mcm (No. 140), 32 atoms in the conventional cell
Cell: a = 7.881 Å, c = 12.983 Å
Ho ×4; neighbours 4 Au at 3.06 Å, 2 Sb at 3.25 Å, 8 Ho at 3.51 Å
Ho ×16; neighbours 3 Au at 2.97 Å, 2 Sb at 3.28 Å, 11 Ho at 3.45–4.21 Å
Sb ×4; neighbours 10 Ho at 3.25–3.28 Å
Au ×8; neighbours 8 Ho at 2.97–3.06 Å, 1 Au at 3.04 Å
Volume 201.6 Å³ per formula unit, formation energy -152 kcal/mol
Same arrangement of atoms: Tb5Au2Bi, Ho5Pd2Bi, Er5Ni2In, Er5Au2Bi